Crystal structure (computed, ±0.03 eV per atom)

### KSn2Cl5
Space group I4/mcm (No. 140), 32 atoms in the conventional cell
Cell: a = 7.907 Å, c = 13.684 Å
K ×4 at 0.0000 0.0000 0.2500; neighbours 10 Cl at 3.33–3.42 Å
Sn ×8 at 0.3268 0.1732 0.0000; neighbours 8 Cl at 2.57–3.28 Å
Cl ×16 at 0.8314 0.3314 0.3636; neighbours 3 Sn at 2.57–3.28 Å, 2 K at 3.33 Å
Cl ×4 at 0.5000 0.5000 0.5000; neighbours 4 Sn at 2.92 Å, 2 K at 3.42 Å
Volume 213.9 Å³ per formula unit, formation energy -11.63 eV per formula unit
Same arrangement of atoms: CsPb2Cl5, RbSn2Br5, KSn2I5, KSn2Br5

* * *

Crystal structures (±5 kJ/mol per atom)

Mg5Ga
Space group Amm2 (No. 38), 12 atoms in the conventional cell
Cell: a = 5.033 Å, b = 3.186 Å, c = 15.945 Å
Mg ×2 at 0.0000 0.0000 0.9998
Mg ×2 at 0.0000 0.0000 0.6708
Mg ×2 at 0.0000 0.5000 0.8326
Mg ×2 at 0.5000 0.0000 0.8821
Mg ×2 at 0.5000 0.0000 0.5598
Ga ×2 at 0.5000 0.5000 0.7221
Volume 127.8 Å³ per formula unit, formation energy -18 kJ/mol

Sr2Cu2AlTaO7
Space group P1 (No. 1), 26 atoms in the conventional cell
Cell: a = 5.697 Å, b = 5.788 Å, c = 11.365 Å, α = 94.39 °, β = 98.35 °, γ = 101.56 °
Sr ×1 at 0.7463 0.6611 0.2662
Sr ×1 at 0.2723 0.3317 0.7177
Sr ×1 at 0.1648 0.2559 0.2676
Sr ×1 at 0.7896 0.7791 0.7283
Ta ×1 at 0.7263 0.1747 0.5043
Ta ×1 at 0.2679 0.8577 0.5049
Al ×1 at 0.0416 0.0316 0.9877
Al ×1 at 0.4704 0.4324 0.0111
Cu ×1 at 0.0891 0.6125 0.0977
Cu ×1 at 0.8795 0.4090 0.8952
Cu ×1 at 0.6163 0.0362 0.1035
Cu ×1 at 0.4223 0.8899 0.8866
O ×1 at 0.9748 0.9790 0.5451
O ×1 at 0.3814 0.2034 0.4849
O ×1 at 0.7776 0.3996 0.1008
O ×1 at 0.5902 0.5179 0.8763
O ×1 at 0.3435 0.1737 0.0923
O ×1 at 0.0926 0.7781 0.8982
O ×1 at 0.4335 0.6854 0.1075
O ×1 at 0.1657 0.2949 0.9112
O ×1 at 0.9189 0.9427 0.1241
O ×1 at 0.7434 0.0563 0.8930
O ×1 at 0.7739 0.2487 0.3531
O ×1 at 0.3441 0.7062 0.6358
O ×1 at 0.1914 0.6780 0.3608
O ×1 at 0.8254 0.3742 0.6456
Volume 180.5 Å³ per formula unit, formation energy -2969 kJ/mol

Na2Y3Ta5Si6S6O48
Space group P1 (No. 1), 210 atoms in the conventional cell
Cell: a = 8.814 Å, b = 15.272 Å, c = 22.900 Å, α = 90.22 °, β = 90.38 °, γ = 90.09 °
Na: neighbours 4 to 6 O at 2.24–3.04 Å
Y: neighbours 6 O at 2.01–2.45 Å
Ta: neighbours 6 O at 1.82–2.33 Å
Si: neighbours 4 O at 1.55–1.71 Å
S: neighbours 4 O at 1.43–1.53 Å
O: neighbours 0 to 1 Si at 1.55–1.71 Å, 0 to 1 Y at 2.01–2.45 Å, 0 to 1 Na at 2.24–3.04 Å, 0 to 1 S at 1.43–1.53 Å, 0 to 1 Ta at 1.82–2.33 Å
Volume 1027.5 Å³ per formula unit, formation energy -17682 kJ/mol

SrIr2
Space group Fd-3m (No. 227), 24 atoms in the conventional cell, origin choice 2
Cell: a = 7.671 Å
Sr ×8 at 0.8750 0.3750 0.8750
Ir ×16 at 0.5000 0.7500 0.2500
Volume 56.4 Å³ per formula unit, formation energy -52 kJ/mol

Mg2CoMn3S8
Space group C2/m (No. 12), 28 atoms in the conventional cell
Cell: a = 12.850 Å, b = 6.908 Å, c = 6.937 Å, β = 122.48 °
Mg ×4 at 0.6303 0.5000 0.8852
Mn ×2 at 0.0000 0.5000 0.0000
Mn ×4 at 0.7500 0.7500 0.5000
Co ×2 at 0.0000 0.5000 0.5000
S ×4 at 0.7597 0.5000 0.7354
S ×4 at 0.7147 0.0000 0.7015
S ×8 at 0.5083 0.7738 0.2628
Volume 259.7 Å³ per formula unit, formation energy -1280 kJ/mol

Tm2IrRh
Space group Fm-3m (No. 225), 16 atoms in the conventional cell
Cell: a = 6.695 Å
Tm ×8 at 0.7500 0.7500 0.2500
Ir ×4 at 0.5000 0.5000 0.5000
Rh ×4 at 0.0000 0.0000 0.0000
Volume 75.0 Å³ per formula unit, formation energy -356 kJ/mol

Mg5In
Space group Cm (No. 8), 12 atoms in the conventional cell
Cell: a = 11.674 Å, b = 3.225 Å, c = 7.481 Å, β = 105.63 °
Mg ×2 at 0.5002 0.5000 0.0004
Mg ×2 at 0.7216 0.0000 0.9452
Mg ×2 at 0.8318 0.5000 0.6684
Mg ×2 at 0.5537 0.5000 0.6075
Mg ×2 at 0.6689 0.0000 0.3334
In ×2 at 0.8904 0.5000 0.2784
Volume 135.6 Å³ per formula unit, formation energy -22 kJ/mol

Er12Ga9Ge11
Space group Amm2 (No. 38), 64 atoms in the conventional cell
Cell: a = 18.680 Å, b = 9.236 Å, c = 7.358 Å
Er ×2 at 0.0000 0.0000 0.3501
Er ×2 at 0.5000 0.0000 0.3447
Er ×4 at 0.7505 0.0000 0.6534
Er ×8 at 0.8748 0.6994 0.5002
Er ×8 at 0.3749 0.6984 0.4991
Ga ×4 at 0.0982 0.0000 0.6837
Ga ×4 at 0.6003 0.0000 0.6760
Ga ×4 at 0.6501 0.0000 0.3217
Ga ×4 at 0.1494 0.0000 0.3225
Ga ×2 at 0.0000 0.0000 0.9613
Ge ×4 at 0.0000 0.2048 0.7076
Ge ×4 at 0.5000 0.2026 0.7073
Ge ×8 at 0.7502 0.2028 0.2907
Ge ×2 at 0.5000 0.0000 0.9564
Ge ×4 at 0.7500 0.0000 0.0417
Volume 634.8 Å³ per formula unit, formation energy -2491 kJ/mol